# Crystal structures (computed, machine-learned potential, ±5 kJ/mol per atom)

### YPdPb
Space group P-62m (No. 189), 9 atoms in the conventional cell
Cell: a = 7.604 Å, c = 3.903 Å
Y ×3 at 0.4006 0.0000 0.0000; neighbours 5 Pd at 3.03 Å, 6 Pb at 3.20–3.32 Å, 6 Y at 3.90–4.02 Å
Pd ×1 at 0.0000 0.0000 0.0000; neighbours 6 Pb at 2.81 Å, 3 Y at 3.05 Å
Pd ×2 at 0.3333 0.6667 0.5000; neighbours 3 Pb at 2.83 Å, 6 Y at 3.03 Å
Pb ×3 at 0.7341 0.0000 0.5000; neighbours 4 Pd at 2.81–2.83 Å, 6 Y at 3.20–3.32 Å, 2 Pb at 3.50 Å
Volume 65.1 Å³ per formula unit, formation energy -259 kJ/mol

---

### YPd2Pb
Space group Fm-3m (No. 225), 16 atoms in the conventional cell
Cell: a = 6.740 Å
Y ×4 at 0.0000 0.0000 0.0000; neighbours 8 Pd at 2.92 Å, 6 Pb at 3.37 Å
Pd ×8 at 0.2500 0.2500 0.7500; neighbours 4 Pb at 2.92 Å, 4 Y at 2.92 Å, 6 Pd at 3.37 Å
Pb ×4 at 0.5000 0.0000 0.0000; neighbours 8 Pd at 2.92 Å, 6 Y at 3.37 Å
Volume 76.6 Å³ per formula unit, formation energy -315 kJ/mol

---

### YbPd2Pb
Space group Fm-3m (No. 225), 16 atoms in the conventional cell
Cell: a = 6.707 Å
Yb ×4 at 0.5000 0.5000 0.0000; neighbours 8 Pd at 2.90 Å, 6 Pb at 3.35 Å
Pd ×8 at 0.7500 0.7500 0.2500; neighbours 4 Pb at 2.90 Å, 4 Yb at 2.90 Å, 6 Pd at 3.35 Å
Pb ×4 at 0.0000 0.5000 0.0000; neighbours 8 Pd at 2.90 Å, 6 Yb at 3.35 Å
Volume 75.4 Å³ per formula unit, formation energy -262 kJ/mol

---

### Pm3Pb
Space group Pm-3m (No. 221), 4 atoms in the conventional cell
Cell: a = 4.851 Å
Pm ×3 at 0.5000 0.0000 0.0000; neighbours 14 Pm at 3.43–4.85 Å, 4 Pb at 3.43 Å
Pb ×1 at 0.5000 0.5000 0.5000; neighbours 12 Pm at 3.43 Å
Volume 114.2 Å³ per formula unit, formation energy -189 kJ/mol

---

### PmRh2Pb
Space group Fm-3m (No. 225), 16 atoms in the conventional cell
Cell: a = 6.694 Å
Pm ×4 at 0.0000 0.5000 0.0000; neighbours 8 Rh at 2.90 Å, 6 Pb at 3.35 Å, 12 Pm at 4.73 Å
Rh ×8 at 0.2500 0.7500 0.2500; neighbours 4 Pb at 2.90 Å, 4 Pm at 2.90 Å, 6 Rh at 3.35 Å
Pb ×4 at 0.5000 0.0000 0.5000; neighbours 8 Rh at 2.90 Å, 6 Pm at 3.35 Å
Volume 75.0 Å³ per formula unit, formation energy -227 kJ/mol

---

### Pr3Pb
Space group Pm-3m (No. 221), 4 atoms in the conventional cell
Cell: a = 4.896 Å
Pr ×3 at 0.5000 0.0000 0.5000; neighbours 14 Pr at 3.46–4.90 Å, 4 Pb at 3.46 Å
Pb ×1 at 0.0000 0.0000 0.0000; neighbours 12 Pr at 3.46 Å
Volume 117.4 Å³ per formula unit, formation energy -191 kJ/mol


# Crystal structures (±1.2 kcal/mol per atom)

### PrPb3
Space group Pm-3m (No. 221), 4 atoms in the conventional cell
Cell: a = 4.820 Å
Pr ×1 at 0.0000 0.0000 0.0000; neighbours 12 Pb at 3.41 Å, 6 Pr at 4.82 Å
Pb ×3 at 0.0000 0.5000 0.5000; neighbours 8 Pb at 3.41 Å, 4 Pr at 3.41 Å
Volume 112.0 Å³ per formula unit, formation energy -51 kcal/mol
Same arrangement of atoms: GdPt3, PuSn3, TmRh3, PrDy3

### Pr5Pb4
Space group Pnma (No. 62), 36 atoms in the conventional cell
Cell: a = 8.301 Å, b = 15.912 Å, c = 8.432 Å
Pr ×8 at 0.1303 0.1199 0.1591; neighbours 6 Pb at 3.13–3.33 Å, 10 Pr at 3.67–4.74 Å
Pr ×8 at 0.9803 0.0973 0.6806; neighbours 7 Pb at 3.25–3.79 Å, 11 Pr at 3.82–4.86 Å
Pr ×4 at 0.3013 0.2500 0.4970; neighbours 6 Pb at 3.19–3.39 Å, 8 Pr at 3.67–3.94 Å
Pb ×8 at 0.2123 0.9572 0.9636; neighbours 8 Pr at 3.13–3.79 Å
Pb ×4 at 0.9344 0.2500 0.3830; neighbours 1 Pb at 3.11 Å, 8 Pr at 3.19–3.51 Å
Pb ×4 at 0.1729 0.2500 0.8532; neighbours 1 Pb at 3.11 Å, 8 Pr at 3.19–3.53 Å
Volume 278.4 Å³ per formula unit, formation energy -171 kcal/mol

### Pr5Pb3
Space group P6_3/mcm (No. 193), 16 atoms in the conventional cell
Cell: a = 9.319 Å, c = 6.705 Å
Pr ×4 at 0.6667 0.3333 0.5000; neighbours 6 Pb at 3.33 Å, 8 Pr at 3.35–3.97 Å
Pr ×6 at 0.7560 0.7560 0.2500; neighbours 5 Pb at 3.20–3.63 Å, 10 Pr at 3.94–4.05 Å
Pb ×6 at 0.3921 0.3921 0.2500; neighbours 9 Pr at 3.20–3.63 Å
Volume 252.1 Å³ per formula unit, formation energy -138 kcal/mol
Same arrangement of atoms: Mn5Ge3, Pr5Ge3, Ca5Pb3, Nb5Si3

### PbPr2S4
Space group I-42d (No. 122), 28 atoms in the conventional cell
Cell: a = 8.611 Å, c = 8.576 Å
Pr ×8 at 0.2500 0.1342 0.3750; neighbours 8 S at 2.84–3.09 Å
Pb ×4 at 0.5000 0.5000 0.5000; neighbours 8 S at 2.94–3.11 Å
S ×16 at 0.3274 0.4246 0.1912; neighbours 4 Pr at 2.84–3.09 Å, 2 Pb at 2.94–3.11 Å
Volume 159.0 Å³ per formula unit, formation energy -299 kcal/mol
Same arrangement of atoms: SrNd2Se4, Pr2USe4, SrLa2Se4, LaEr2Se4

### Pb17Pr2Se20
Space group C2/m (No. 12), 78 atoms in the conventional cell
Cell: a = 18.787 Å, b = 4.285 Å, c = 28.655 Å, β = 101.75 °
Pr ×4 at 0.0988 0.5000 0.4038; neighbours 6 Se at 2.88–3.00 Å
Pb ×4 at 0.3013 0.0000 0.4494; neighbours 6 Se at 2.99–3.11 Å
Pb ×4 at 0.7959 0.0000 0.7007; neighbours 6 Se at 2.94–3.14 Å
Pb ×4 at 0.6979 0.5000 0.7969; neighbours 6 Se at 2.94–3.15 Å
Pb ×4 at 0.5912 0.5000 0.6420; neighbours 6 Se at 2.88–3.27 Å
Pb ×4 at 0.1014 0.5000 0.9014; neighbours 6 Se at 2.98–3.13 Å
Pb ×4 at 0.0016 0.5000 0.7515; neighbours 6 Se at 2.96–3.22 Å
Pb ×2 at 0.0000 0.0000 0.0000; neighbours 6 Se at 3.04 Å
Pb ×4 at 0.8985 0.0000 0.8503; neighbours 6 Se at 3.01–3.08 Å
Pb ×4 at 0.7988 0.5000 0.9483; neighbours 6 Se at 2.97–3.12 Å
Se ×4 at 0.4550 0.0000 0.4247; neighbours 3 Pb at 2.88–3.11 Å, 1 Pr at 2.88 Å
Se ×4 at 0.8471 0.0000 0.5283; neighbours 2 Pr at 2.93 Å, 3 Pb at 2.99–3.11 Å
Se ×4 at 0.7549 0.5000 0.6231; neighbours 1 Pr at 3.00 Å, 5 Pb at 3.02–3.23 Å
Se ×4 at 0.6524 0.0000 0.7267; neighbours 6 Pb at 2.94–3.27 Å
Se ×4 at 0.0483 0.0000 0.8224; neighbours 6 Pb at 2.96–3.13 Å
Se ×4 at 0.9460 0.0000 0.6684; neighbours 4 Pb at 2.98–3.22 Å, 2 Pr at 2.98 Å
Se ×4 at 0.9505 0.5000 0.9247; neighbours 6 Pb at 3.04–3.06 Å
Se ×4 at 0.8512 0.5000 0.7741; neighbours 6 Pb at 3.03–3.08 Å
Se ×4 at 0.7517 0.0000 0.8768; neighbours 6 Pb at 2.97–3.15 Å
Se ×4 at 0.8514 0.0000 0.0268; neighbours 6 Pb at 2.98–3.12 Å
Volume 1129.3 Å³ per formula unit, formation energy -632 kcal/mol

### PtPb
Space group P6_3/mmc (No. 194), 4 atoms in the conventional cell
Cell: a = 4.233 Å, c = 5.465 Å
Pt ×2 at 0.0000 0.0000 0.5000; neighbours 2 Pt at 2.73 Å, 6 Pb at 2.80 Å
Pb ×2 at 0.3333 0.6667 0.2500; neighbours 6 Pt at 2.80 Å
Volume 42.4 Å³ per formula unit, formation energy -10 kcal/mol
Same arrangement of atoms: CuAs, IrPb, CoTe, PdSb

### PtPb3
Space group P6_3/mmc (No. 194), 8 atoms in the conventional cell
Cell: a = 8.433 Å, c = 3.601 Å
Pt ×2 at 0.3333 0.6667 0.7500; neighbours 6 Pb at 2.77 Å
Pb ×6 at 0.1888 0.3776 0.2500; neighbours 2 Pt at 2.77 Å, 6 Pb at 3.29–3.60 Å
Volume 110.9 Å³ per formula unit, formation energy 6 kcal/mol

### PtPb
Space group P6_3/mmc (No. 194), 4 atoms in the conventional cell
Cell: a = 3.620 Å, c = 7.453 Å
Pt ×2 at 0.3333 0.6667 0.2500; neighbours 6 Pb at 2.80 Å
Pb ×2 at 0.0000 0.0000 0.0000; neighbours 6 Pt at 2.80 Å, 6 Pb at 3.62 Å
Volume 42.3 Å³ per formula unit, formation energy 7 kcal/mol
Same arrangement of atoms: TiTe, TiO, PtBi